## Pr6Fe13T in I4/mcm (No. 140): T = Si, Ge, Sn and Pb (calculated, machine-learned potential, ±0.05 eV/atom)

| compound | a (Å) | c (Å) | volume per formula unit (Å³) | T–Pr distance (Å) | formation energy from the elements (eV/atom) |
| --- | --- | --- | --- | --- | --- |
| Pr6Fe13Si | 8.019 | 22.678 | 364.5 | 3.15 | -0.074 |
| Pr6Fe13Ge | 8.023 | 22.733 | 365.8 | 3.18 | -0.097 |
| Pr6Fe13Sn | 8.054 | 23.285 | 377.6 | 3.33 | -0.104 |
| Pr6Fe13Pb | 8.055 | 23.350 | 378.8 | 3.36 | -0.093 |


## Pr6Fe13R in I4/mcm (No. 140): R = Cu, Ag and Au (±5 kJ/mol per atom)

| compound | a (Å) | c (Å) | volume per formula unit (Å³) | energy of formation (kJ/mol) |
| --- | --- | --- | --- | --- |
| Pr6Fe13Cu | 8.074 | 22.133 | 360.7 | 11 |
| Pr6Fe13Ag | 8.069 | 22.674 | 369.0 | -16 |
| Pr6Fe13Au | 8.052 | 22.541 | 365.3 | -125 |


## Crystal structures of PrGaO3 (±3 kJ/mol)

1) P4mm, 60.9 Å³ per formula unit, energy above the lowest 50.8 kJ/mol; a = 3.718 Å, c = 4.405 Å
   Pr (0.500, 0.500, 0.703): 8 O at 2.40–2.69 Å
   Ga (0.000, 0.000, 0.251): 5 O at 1.85–1.92 Å
   O (0.000, 0.500, 0.358): 2 Ga at 1.92 Å, 2 Pr at 2.40 Å
   O (0.000, 0.000, 0.830): 1 Ga at 1.85 Å, 4 Pr at 2.69 Å

2) Pnma, 57.2 Å³ per formula unit, energy above the lowest 0.0 kJ/mol; a = 5.479 Å, b = 7.688 Å, c = 5.428 Å
   Pr (0.461, 0.250, 0.008): 12 O at 2.36–3.29 Å
   Ga (0.500, 0.000, 0.500): 6 O at 1.97 Å
   O (0.789, 0.959, 0.711): 2 Ga at 1.97 Å, 4 Pr at 2.38–3.29 Å
   O (0.983, 0.750, 0.077): 2 Ga at 1.97 Å, 4 Pr at 2.36–3.10 Å